## SO3 with oxides of the alkaline earth metals (calculated, ±3 kcal/mol)

element,reaction,reaction energy per formula unit formed (kcal/mol)
Be,BeO + SO3 → BeSO4,-35
Mg,MgO + SO3 → MgSO4,-56
Ca,CaO + SO3 → CaSO4,-84
Sr,SrO + SO3 → SrSO4,-99
Ba,BaO + SO3 → BaSO4,-112

---

## Al2O3 with oxides of the 3d metals (±0.12 eV)

element  reaction               energy per formula unit of product (eV)
Mn       MnO + Al2O3 → MnAl2O4  -0.21
Co       CoO + Al2O3 → CoAl2O4  -0.39
Ni       NiO + Al2O3 → NiAl2O4  -0.02
Cu       CuO + Al2O3 → CuAl2O4  0.22
Zn       ZnO + Al2O3 → ZnAl2O4  -0.49